Crystal structures of CH4N2S (computed, machine-learned potential, ±1.2 kcal/mol)

a) P2_1/c, 93.0 Å³ per formula unit, energy above the lowest 2.1 kcal/mol
   H: 1 N at 1.03 Å
   C: 1 N at 1.18 Å, 1 S at 1.65 Å
   S: 1 C at 1.65 Å
   N: 0 to 4 H at 1.03 Å, 0 to 1 C at 1.18 Å

b) Cc, 82.6 Å³ per formula unit, energy above the lowest 2.3 kcal/mol
   H: 1 N at 1.01 Å
   C: 2 N at 1.33 Å, 1 S at 1.71 Å
   S: 1 C at 1.71 Å
   N: 2 H at 1.01 Å, 1 C at 1.33 Å

c) Pnma, 84.9 Å³ per formula unit, energy above the lowest 0.2 kcal/mol
   H: 1 N at 1.01 Å
   C: 2 N at 1.33 Å, 1 S at 1.71 Å
   S: 1 C at 1.71 Å
   N: 2 H at 1.01 Å, 1 C at 1.33 Å

d) Pmc2_1, 85.5 Å³ per formula unit, energy above the lowest 0.0 kcal/mol
   H: 1 N at 1.01 Å
   C: 2 N at 1.33 Å, 1 S at 1.71 Å
   S: 1 C at 1.71 Å
   N: 2 H at 1.01 Å, 1 C at 1.33 Å

e) Pnma, 83.7 Å³ per formula unit, energy above the lowest 0.1 kcal/mol
   H: 1 N at 1.01 Å
   C: 2 N at 1.33 Å, 1 S at 1.71 Å
   S: 1 C at 1.71 Å
   N: 2 H at 1.01 Å, 1 C at 1.33 Å

Crystal structures of CH5N3 (±6 kJ/mol)

a) Pbca, 74.8 Å³ per formula unit, relative energy 0.0 kJ/mol; a = 8.416 Å, b = 8.945 Å, c = 15.893 Å
   H: 1 N at 1.01 Å
   C: 3 N at 1.30–1.38 Å
   N: 1 to 2 H at 1.01 Å, 1 C at 1.30–1.38 Å

b) P2_12_12_1, 75.6 Å³ per formula unit, relative energy 45.4 kJ/mol; a = 6.393 Å, b = 6.523 Å, c = 7.249 Å
   H: 1 N at 1.02–1.04 Å
   C: 2 N at 1.19–1.29 Å
   N: 0 to 4 H at 1.02–1.04 Å, 0 to 1 C at 1.19–1.29 Å

Crystal structures of CH5N5O6 (±7 meV/atom)

a) P2_1/c, 153.6 Å³ per formula unit, relative energy 1 meV/atom
   H: 1 N at 1.02–1.04 Å
   C: 3 N at 1.36–1.46 Å
   N: 0 to 3 H at 1.02–1.04 Å, 0 to 1 N at 1.44 Å, 0 to 2 O at 1.22–1.26 Å, 0 to 1 C at 1.36–1.46 Å
   O: 1 N at 1.22–1.26 Å

b) P2_1/c, 155.2 Å³ per formula unit, relative energy 0 meV/atom
   H: 1 N at 1.02–1.04 Å
   C: 3 N at 1.37–1.45 Å
   N: 0 to 3 H at 1.02–1.04 Å, 0 to 1 N at 1.43 Å, 0 to 2 O at 1.22–1.25 Å, 0 to 1 C at 1.37–1.45 Å
   O: 1 N at 1.22–1.25 Å

Crystal structures of CH6Cl6N3Sb (±3 kcal/mol)

1) P2_1/c, 277.7 Å³ per formula unit, energy above the lowest 0.0 kcal/mol; a = 12.596 Å, b = 7.989 Å, c = 11.442 Å, β = 105.3 °
   Sb: 6 Cl at 2.36–2.38 Å
   H: 1 N at 1.01 Å
   C: 3 N at 1.32 Å
   N: 2 H at 1.01 Å, 1 C at 1.32 Å
   Cl: 1 Sb at 2.36–2.38 Å

2) P-1, 279.9 Å³ per formula unit, energy above the lowest 0.6 kcal/mol; a = 6.998 Å, b = 7.020 Å, c = 12.674 Å, α = 76.2 °, β = 77.0 °, γ = 69.6 °
   Sb: 6 Cl at 2.35–2.39 Å
   H: 1 N at 1.01 Å
   C: 3 N at 1.32 Å
   N: 2 H at 1.01 Å, 1 C at 1.32 Å
   Cl: 1 Sb at 2.35–2.39 Å

Crystal structures of CH6FN (±1.4 kcal/mol)

1) R3m, 74.4 Å³ per formula unit, relative energy 0.0 kcal/mol; a = 4.420 Å, c = 13.187 Å
   H (0.410, 0.205, 0.978): 1 N at 1.04 Å
   H (0.533, 0.467, 0.811): 1 C at 1.09 Å
   C (0.667, 0.333, 0.839): 3 H at 1.09 Å, 1 N at 1.48 Å
   N (0.667, 0.333, 0.951): 3 H at 1.04 Å, 1 C at 1.48 Å
   F (0.333, 0.667, 0.673): no near neighbours

2) Pbcm, 65.6 Å³ per formula unit, relative energy 4.3 kcal/mol; a = 9.035 Å, b = 5.500 Å, c = 5.284 Å
   H (0.157, 0.737, 0.250): 1 N at 1.05 Å
   H (0.128, 0.478, 0.412): 1 N at 1.03 Å
   H (0.344, 0.292, 0.250): 1 C at 1.09 Å
   H (0.384, 0.565, 0.082): 1 C at 1.09 Å
   C (0.333, 0.489, 0.250): 3 H at 1.09 Å, 1 N at 1.47 Å
   N (0.175, 0.548, 0.250): 3 H at 1.03–1.05 Å, 1 C at 1.47 Å
   F (0.861, 0.522, 0.250): no near neighbours

Crystal structures of CH6IN (±6 kJ/mol)

A) P2_1/m, 112.5 Å³ per formula unit, energy above the lowest 1.3 kJ/mol; a = 5.062 Å, b = 5.047 Å, c = 8.825 Å, β = 93.3 °
   H (0.588, 0.750, 0.160): 1 N at 1.02 Å
   H (0.874, 0.914, 0.169): 1 N at 1.03 Å
   H (0.682, 0.926, 0.412): 1 C at 1.09 Å
   H (0.988, 0.750, 0.418): 1 C at 1.08 Å
   C (0.783, 0.750, 0.375): 3 H at 1.08 Å, 1 N at 1.48 Å
   I (0.734, 0.750, 0.807): no near neighbours
   N (0.777, 0.750, 0.207): 3 H at 1.02 Å, 1 C at 1.48 Å
B) Pbcm, 111.7 Å³ per formula unit, energy above the lowest 0.0 kJ/mol; a = 8.817 Å, b = 7.159 Å, c = 7.076 Å
   H (0.332, 0.668, 0.250): 1 N at 1.03 Å
   H (0.336, 0.467, 0.368): 1 N at 1.03 Å
   H (0.089, 0.384, 0.250): 1 C at 1.09 Å
   H (0.086, 0.599, 0.124): 1 C at 1.09 Å
   C (0.126, 0.528, 0.250): 3 H at 1.09 Å, 1 N at 1.48 Å
   I (0.693, 0.529, 0.250): no near neighbours
   N (0.293, 0.532, 0.250): 3 H at 1.03 Å, 1 C at 1.48 Å